Crystal structures (computed, ±1.2 kcal/mol per atom)

### MgSi
Space group P1 (No. 1), 12 atoms in the conventional cell
Cell: a = 5.278 Å, b = 5.288 Å, c = 8.952 Å, α = 93.24 °, β = 104.26 °, γ = 108.18 °
Mg ×1 at 0.7015 0.2749 0.8472
Mg ×1 at 0.1500 0.3348 0.2375
Mg ×1 at 0.3964 0.9315 0.4302
Mg ×1 at 0.0111 0.3732 0.5678
Mg ×1 at 0.7317 0.7412 0.1721
Mg ×1 at 0.0588 0.8990 0.7984
Si ×1 at 0.5028 0.7221 0.7752
Si ×1 at 0.5520 0.1936 0.1227
Si ×1 at 0.1994 0.7751 0.0951
Si ×1 at 0.2691 0.4309 0.9254
Si ×1 at 0.5390 0.4805 0.5473
Si ×1 at 0.8884 0.8432 0.4811
Volume 37.9 Å³ per formula unit, formation energy 2 kcal/mol

### GdPdSb
Space group P6_3mc (No. 186), 6 atoms in the conventional cell
Cell: a = 4.555 Å, c = 7.358 Å
Gd ×2 at 0.0000 0.0000 0.5000
Sb ×2 at 0.3333 0.6667 0.7250
Pd ×2 at 0.6667 0.3333 0.8198
Volume 66.1 Å³ per formula unit, formation energy -85 kcal/mol

### ScCo2Al
Space group Fm-3m (No. 225), 16 atoms in the conventional cell
Cell: a = 5.974 Å
Sc ×4 at 0.5000 0.5000 0.0000
Al ×4 at 0.0000 0.5000 0.0000
Co ×8 at 0.2500 0.2500 0.7500
Volume 53.3 Å³ per formula unit, formation energy -48 kcal/mol

### Zr3Zn
Space group I4/mmm (No. 139), 8 atoms in the conventional cell
Cell: a = 4.271 Å, c = 8.963 Å
Zr ×4 at 0.0000 0.5000 0.2500
Zr ×2 at 0.0000 0.0000 0.5000
Zn ×2 at 0.5000 0.5000 0.5000
Volume 81.8 Å³ per formula unit, formation energy -10 kcal/mol